# M2NaGaBr6 in Fm-3m (No. 225): M = K, Rb and Cs (calculated, ±0.03 eV/atom)

K2NaGaBr6: a 10.622 Å; volume per formula unit 299.6 Å³; M–Br distance 3.76 Å; formation energy -1.491 eV/atom. Rb2NaGaBr6: a 10.674 Å; volume per formula unit 304.1 Å³; M–Br distance 3.78 Å; formation energy -1.541 eV/atom. Cs2NaGaBr6: a 10.783 Å; volume per formula unit 313.5 Å³; M–Br distance 3.82 Å; formation energy -1.600 eV/atom.

---

# Mixtures of solids and their lowest-energy products at 0 K

GaBr3 + FeBr2: no products of lower energy found
MgF2 + ZrF4 -> MgZrF6   -1 ± 6 kJ/mol
5 UO3 + 2 Rb2O -> Rb4U5O17   -929 ± 40 kJ/mol
MnSe + 2 Li -> Mn + Li2Se   -236 ± 15 kJ/mol
2 CCl3 + 6 Hg -> 2 C + 3 Hg2Cl2   -568 ± 30 kJ/mol
2 TmCl3 + 3 Sr -> 2 Tm + 3 SrCl2   -507 ± 20 kJ/mol

---

GaBr3 + HfBr4: no products of lower energy found

AsBr3 + Bi -> As + BiBr3
Formation energies (eV): AsBr3 -1.93; Bi 0.00; As 0.00; BiBr3 -2.70.
ΔE = 1×(0.00) + 1×(-2.70) − 1×(-1.93) − 1×(0.00) = -0.77 ± 0.1 eV

As2Te3 + 3 Cd -> 2 As + 3 CdTe
Formation energies (eV): As2Te3 -0.040; Cd 0.000; As 0.000; CdTe -1.063.
ΔE = 2×(0.000) + 3×(-1.063) − 1×(-0.040) − 3×(0.000) ≈ -3.15 ± 0.3 eV

CeF3 + Ho: no products of lower energy found

FeBr3 + NiBr2: no products of lower energy found

SbI3 + PrI3: no products of lower energy found

18 PdTe + 5 Ir -> 5 IrTe2 + 2 Pd9Te4
Formation energies (eV): PdTe -0.777; Ir 0.000; IrTe2 -0.978; Pd9Te4 -4.830.
ΔE = 5×(-0.978) + 2×(-4.830) − 18×(-0.777) − 5×(0.000) ≈ -0.56 ± 1.5 eV

CuCl2 + 2 CsCl -> Cs2CuCl4
Formation energies (eV): CuCl2 -2.26; CsCl -4.60; Cs2CuCl4 -11.79.
ΔE = 1×(-11.79) − 1×(-2.26) − 2×(-4.60) = -0.33 ± 0.05 eV

AlF3 + AsF5: no products of lower energy found

Rb2S + 3 MnS -> Rb2Mn3S4
Formation energies (eV): Rb2S -3.636; MnS -2.266; Rb2Mn3S4 -11.636.
ΔE = 1×(-11.636) − 1×(-3.636) − 3×(-2.266) ≈ -1.20 ± 0.2 eV